## Relaxed crystal structures (calculated, from a machine-learned potential, ±1.2 kcal/mol per atom)

Rb3Pm
Space group Fm-3m (No. 225), 16 atoms in the conventional cell
Cell: a = 10.576 Å
Rb ×8 at 0.2500 0.7500 0.2500
Rb ×4 at 0.0000 0.0000 0.0000
Pm ×4 at 0.5000 0.0000 0.0000
Volume 295.7 Å³ per formula unit, formation energy 43 kcal/mol

PmRh3
Space group P6_3/mmc (No. 194), 8 atoms in the conventional cell
Cell: a = 5.791 Å, c = 4.588 Å
Pm ×2 at 0.6667 0.3333 0.2500
Rh ×6 at 0.3122 0.1561 0.7500
Volume 66.6 Å³ per formula unit, formation energy -34 kcal/mol

Pm2RuRh
Space group Fm-3m (No. 225), 16 atoms in the conventional cell
Cell: a = 6.892 Å
Pm ×8 at 0.7500 0.2500 0.2500
Ru ×4 at 0.5000 0.5000 0.5000
Rh ×4 at 0.5000 0.0000 0.5000
Volume 81.8 Å³ per formula unit, formation energy -41 kcal/mol

PmRh2Sb
Space group Fm-3m (No. 225), 16 atoms in the conventional cell
Cell: a = 6.651 Å
Pm ×4 at 0.0000 0.5000 0.5000
Sb ×4 at 0.0000 0.0000 0.5000
Rh ×8 at 0.2500 0.7500 0.2500
Volume 73.5 Å³ per formula unit, formation energy -66 kcal/mol

PmRh2Tl
Space group Fm-3m (No. 225), 16 atoms in the conventional cell
Cell: a = 6.671 Å
Pm ×4 at 0.5000 0.0000 0.5000
Tl ×4 at 0.5000 0.5000 0.5000
Rh ×8 at 0.7500 0.7500 0.7500
Volume 74.2 Å³ per formula unit, formation energy -51 kcal/mol

PmYRh2
Space group Fm-3m (No. 225), 16 atoms in the conventional cell
Cell: a = 6.862 Å
Pm ×4 at 0.5000 0.5000 0.5000
Y ×4 at 0.0000 0.0000 0.0000
Rh ×8 at 0.7500 0.7500 0.2500
Volume 80.8 Å³ per formula unit, formation energy -71 kcal/mol